## Relaxed crystal structure (computed, from a machine-learned potential, ±1.2 kcal/mol per atom)

### NdRhBi
Space group Pnma (No. 62), 12 atoms in the conventional cell
Cell: a = 7.327 Å, b = 4.705 Å, c = 7.904 Å
Nd ×4 at 0.4869 0.7500 0.6995; neighbours 6 Rh at 3.01–3.41 Å, 6 Bi at 3.23–3.34 Å, 6 Nd at 3.75–4.70 Å
Bi ×4 at 0.8124 0.7500 0.4095; neighbours 4 Rh at 2.71–2.89 Å, 6 Nd at 3.23–3.34 Å
Rh ×4 at 0.7067 0.7500 0.0791; neighbours 4 Bi at 2.71–2.89 Å, 6 Nd at 3.01–3.41 Å
Volume 68.1 Å³ per formula unit, formation energy -62 kcal/mol

* * *

## Relaxed crystal structures (±5 kJ/mol per atom)

Nd4Bi2S9
Space group Pnma (No. 62), 60 atoms in the conventional cell
Cell: a = 28.074 Å, b = 3.912 Å, c = 12.615 Å
Nd ×4 at 0.1865 0.2500 0.8744
Nd ×4 at 0.3180 0.2500 0.7231
Nd ×4 at 0.5505 0.2500 0.7469
Nd ×4 at 0.3066 0.2500 0.0550
Bi ×4 at 0.0631 0.2500 0.4256
Bi ×4 at 0.4332 0.2500 0.5501
S ×4 at 0.4981 0.2500 0.3842
S ×4 at 0.1376 0.2500 0.0890
S ×4 at 0.4644 0.2500 0.0987
S ×4 at 0.9378 0.2500 0.7152
S ×4 at 0.2689 0.2500 0.5191
S ×4 at 0.3872 0.2500 0.3618
S ×4 at 0.1612 0.2500 0.3894
S ×4 at 0.2580 0.2500 0.2512
S ×4 at 0.1436 0.2500 0.6623
Volume 346.3 Å³ per formula unit, formation energy -2444 kJ/mol

NiBi
Space group P6_3/mmc (No. 194), 4 atoms in the conventional cell
Cell: a = 3.459 Å, c = 7.523 Å
Ni ×2 at 0.3333 0.6667 0.2500
Bi ×2 at 0.0000 0.0000 0.0000
Volume 39.0 Å³ per formula unit, formation energy 55 kJ/mol
Same arrangement of atoms: ZrTe

NiBi
Space group P6_3/mmc (No. 194), 4 atoms in the conventional cell
Cell: a = 4.088 Å, c = 5.238 Å
Ni ×2 at 0.0000 0.0000 0.5000
Bi ×2 at 0.3333 0.6667 0.2500
Volume 37.9 Å³ per formula unit, formation energy -8 kJ/mol
Same arrangement of atoms: CuSn